# Relaxed crystal structure (calculated, ±0.03 eV/atom)

### BaBi12Mo5O34
Space group P2/c (No. 13), 104 atoms in the conventional cell
Cell: a = 11.590 Å, b = 5.833 Å, c = 24.809 Å, β = 101.62 °
Ba ×2 at 0.5000 0.0000 0.0000; neighbours 10 O at 2.61–3.57 Å
Bi ×4 at 0.7306 0.9675 0.3415; neighbours 5 O at 2.09–2.65 Å
Bi ×4 at 0.7569 0.4600 0.1029; neighbours 5 O at 2.12–2.72 Å
Bi ×4 at 0.6384 0.9617 0.1787; neighbours 7 O at 2.14–2.82 Å
Bi ×4 at 0.9577 0.9419 0.6735; neighbours 6 O at 2.11–2.85 Å
Bi ×4 at 0.8429 0.5591 0.2565; neighbours 6 O at 2.15–2.92 Å
Bi ×4 at 0.9163 0.4663 0.4077; neighbours 6 O at 2.15–2.63 Å
Mo ×2 at 0.5000 0.4407 0.2500; neighbours 4 O at 1.76–1.77 Å
Mo ×4 at 0.5720 0.4914 0.4193; neighbours 4 O at 1.75–1.78 Å
Mo ×4 at 0.8461 0.9611 0.0153; neighbours 4 O at 1.76–1.78 Å
O ×2 at 0.0000 0.7448 0.2500; neighbours 4 Bi at 2.15–2.61 Å
O ×4 at 0.5223 0.7474 0.6009; neighbours 1 Mo at 1.78 Å, 1 Bi at 2.71 Å, 1 Ba at 2.87 Å
O ×4 at 0.9387 0.4043 0.1341; neighbours 3 Bi at 2.12–2.24 Å
O ×4 at 0.8635 0.2115 0.3425; neighbours 4 Bi at 2.09–2.92 Å
O ×4 at 0.4885 0.6134 0.3066; neighbours 1 Mo at 1.76 Å, 1 Bi at 2.58 Å
O ×4 at 0.7696 0.7917 0.6689; neighbours 3 Bi at 2.14–2.33 Å
O ×4 at 0.9573 0.8312 0.5316; neighbours 1 Mo at 1.76 Å, 1 Bi at 2.56 Å
O ×4 at 0.7664 0.7109 0.1660; neighbours 3 Bi at 2.13–2.41 Å
O ×4 at 0.7383 0.8694 0.2585; neighbours 3 Bi at 2.15–2.19 Å
O ×4 at 0.2093 0.9443 0.5566; neighbours 1 Mo at 1.77 Å, 1 Bi at 2.54 Å
O ×4 at 0.8927 0.6931 0.0466; neighbours 1 Mo at 1.78 Å, 2 Bi at 2.63–2.68 Å
O ×4 at 0.6243 0.4463 0.4896; neighbours 1 Mo at 1.75 Å, 2 Ba at 3.01–3.57 Å
O ×4 at 0.6954 0.5134 0.3872; neighbours 1 Mo at 1.77 Å, 1 Bi at 2.52 Å
O ×4 at 0.8747 0.7267 0.3455; neighbours 4 Bi at 2.15–2.85 Å
O ×4 at 0.6266 0.2634 0.2663; neighbours 1 Mo at 1.77 Å, 2 Bi at 2.65–2.82 Å
O ×4 at 0.7304 0.9445 0.5469; neighbours 1 Mo at 1.77 Å, 1 Ba at 2.71 Å, 1 Bi at 2.72 Å
O ×4 at 0.5142 0.7462 0.0875; neighbours 1 Mo at 1.78 Å, 1 Ba at 2.61 Å, 1 Bi at 2.73 Å
O ×2 at 0.0000 0.2296 0.2500; neighbours 4 Bi at 2.11–2.67 Å
Volume 821.5 Å³ per formula unit, formation energy -1.661 eV/atom


# Relaxed crystal structure (±0.7 kcal/mol per atom)

BaBi2Mo4O16
Space group C2/c (No. 15), 92 atoms in the conventional cell
Cell: a = 5.295 Å, b = 12.796 Å, c = 19.305 Å, β = 91.52 °
Ba ×4 at 0.0000 0.0314 0.7500
Bi ×8 at 0.9977 0.1503 0.5390
Mo ×8 at 0.0192 0.4414 0.5924
Mo ×8 at 0.5058 0.2401 0.8481
O ×8 at 0.2663 0.3518 0.3618
O ×8 at 0.2908 0.1958 0.7864
O ×8 at 0.2456 0.4571 0.1080
O ×8 at 0.2678 0.0144 0.0357
O ×8 at 0.1641 0.2454 0.0709
O ×8 at 0.6197 0.0821 0.3302
O ×8 at 0.1228 0.1404 0.3226
O ×8 at 0.6521 0.1740 0.0499
Volume 326.9 Å³ per formula unit, formation energy −1073 kcal/mol